# Relaxed crystal structures (calculated, from a machine-learned potential, ±5 kJ/mol per atom)

MgV4H8O14
Space group P-1 (No. 2), 27 atoms in the conventional cell
Cell: a = 6.306 Å, b = 6.425 Å, c = 7.945 Å, α = 87.09 °, β = 66.69 °, γ = 79.15 °
Mg ×1 at 0.5000 0.5000 0.5000; neighbours 6 O at 2.00–2.12 Å
V ×2 at 0.1260 0.8434 0.1004; neighbours 5 O at 1.61–2.00 Å
V ×2 at 0.3095 0.3211 0.9675; neighbours 4 O at 1.63–1.81 Å
H ×2 at 0.5353 0.7990 0.7122; neighbours 1 O at 0.97 Å
H ×2 at 0.6678 0.8657 0.5112; neighbours 1 O at 0.97 Å
H ×2 at 0.9706 0.4266 0.3303; neighbours 1 O at 0.97 Å
H ×2 at 0.9089 0.2718 0.4984; neighbours 1 O at 0.97 Å
O ×2 at 0.1427 0.5347 0.1093; neighbours 2 V at 1.71–1.97 Å
O ×2 at 0.8711 0.8732 0.0152; neighbours 3 V at 1.81–2.00 Å
O ×2 at 0.4648 0.7883 0.9669; neighbours 2 V at 1.72–1.94 Å
O ×2 at 0.0345 0.8981 0.3156; neighbours 1 V at 1.61 Å
O ×2 at 0.4198 0.3921 0.7550; neighbours 1 V at 1.63 Å, 1 Mg at 2.00 Å
O ×2 at 0.5475 0.7886 0.5869; neighbours 2 H at 0.97 Å, 1 Mg at 2.12 Å
O ×2 at 0.8448 0.3791 0.4329; neighbours 2 H at 0.97 Å, 1 Mg at 2.03 Å
Volume 290.2 Å³ per formula unit, formation energy -4991 kJ/mol

---

KNdSnWO6
Space group Ama2 (No. 40), 40 atoms in the conventional cell
Cell: a = 8.305 Å, b = 8.514 Å, c = 8.429 Å
K ×4 at 0.5000 0.5000 0.5054; neighbours 12 O at 2.71–3.35 Å
Nd ×4 at 0.7500 0.7304 0.7638; neighbours 6 O at 2.18–2.52 Å
Sn ×4 at 0.0000 0.5000 0.0702; neighbours 4 O at 2.20–2.32 Å
W ×4 at 0.2500 0.2591 0.2512; neighbours 6 O at 1.80–2.14 Å
O ×4 at 0.2500 0.5035 0.1932; neighbours 1 W at 2.14 Å, 2 Sn at 2.32 Å, 1 Nd at 2.34 Å, 2 K at 3.35 Å
O ×4 at 0.2500 0.5476 0.7618; neighbours 1 W at 1.80 Å, 1 Nd at 2.37 Å, 2 K at 3.02 Å
O ×8 at 0.0206 0.3003 0.2341; neighbours 1 W at 1.94 Å, 1 Sn at 2.20 Å, 1 Nd at 2.34 Å, 2 K at 2.85–3.21 Å
O ×4 at 0.2500 0.2385 0.0207; neighbours 1 W at 1.95 Å, 1 Nd at 2.18 Å, 2 K at 2.91 Å
O ×4 at 0.2500 0.7994 0.9660; neighbours 1 W at 1.84 Å, 1 Nd at 2.52 Å, 2 K at 2.71 Å
Volume 149.0 Å³ per formula unit, formation energy -2392 kJ/mol

---

Rb2Nb3Cl9
Space group C2/m (No. 12), 56 atoms in the conventional cell
Cell: a = 10.429 Å, b = 16.489 Å, c = 9.523 Å, β = 116.33 °
Rb ×8 at 0.3979 0.6588 0.6840; neighbours 11 Cl at 3.11–4.04 Å
Nb ×4 at 0.6084 0.0000 0.8627; neighbours 5 Cl at 2.45–2.54 Å
Nb ×8 at 0.3639 0.0885 0.8585; neighbours 5 Cl at 2.45–2.59 Å
Cl ×4 at 0.7428 0.0000 0.6959; neighbours 1 Nb at 2.54 Å, 2 Rb at 3.11 Å
Cl ×4 at 0.8228 0.0000 0.3327; neighbours 2 Nb at 2.47 Å, 4 Rb at 3.97–4.04 Å
Cl ×8 at 0.2126 0.8948 0.9951; neighbours 2 Nb at 2.47 Å, 2 Rb at 3.42–3.82 Å
Cl ×4 at 0.5000 0.7910 0.0000; neighbours 2 Nb at 2.47 Å, 2 Rb at 3.48 Å
Cl ×8 at 0.5319 0.8951 0.3250; neighbours 2 Nb at 2.45 Å, 2 Rb at 3.93–3.97 Å
Cl ×8 at 0.6934 0.6990 0.6801; neighbours 1 Nb at 2.59 Å, 3 Rb at 3.16–3.23 Å
Volume 366.9 Å³ per formula unit, formation energy -2351 kJ/mol

---

Mg5SnB2O10
Space group C2/m (No. 12), 144 atoms in the conventional cell
Cell: a = 18.629 Å, b = 6.088 Å, c = 15.442 Å, β = 127.10 °
Mg ×4 at 0.4417 0.5000 0.6201; neighbours 6 O at 2.00–2.17 Å
Mg ×4 at 0.1769 0.0000 0.1177; neighbours 6 O at 2.01–2.17 Å
Mg ×4 at 0.0000 0.7603 0.0000; neighbours 6 O at 2.01–2.18 Å
Mg ×4 at 0.5000 0.2585 0.5000; neighbours 6 O at 2.01–2.17 Å
Mg ×8 at 0.1428 0.7548 0.2820; neighbours 6 O at 1.95–2.20 Å
Mg ×8 at 0.3608 0.2474 0.2180; neighbours 6 O at 1.95–2.15 Å
Mg ×4 at 0.2570 0.5000 0.0018; neighbours 6 O at 2.08–2.17 Å
Mg ×4 at 0.2549 0.5000 0.4999; neighbours 6 O at 2.08–2.15 Å
Sn ×4 at 0.1779 0.5000 0.1156; neighbours 6 O at 1.99–2.13 Å
Sn ×4 at 0.4370 0.0000 0.6136; neighbours 6 O at 1.99–2.12 Å
B ×4 at 0.4548 0.0000 0.1389; neighbours 3 O at 1.37–1.39 Å
B ×4 at 0.3189 0.5000 0.3619; neighbours 3 O at 1.37–1.41 Å
B ×4 at 0.4602 0.5000 0.1412; neighbours 3 O at 1.38 Å
B ×4 at 0.3160 0.0000 0.3580; neighbours 3 O at 1.37–1.41 Å
O ×4 at 0.3824 0.0000 0.1408; neighbours 1 B at 1.37 Å, 3 Mg at 2.11–2.17 Å
O ×4 at 0.4469 0.0000 0.0435; neighbours 1 B at 1.39 Å, 1 Sn at 2.13 Å, 2 Mg at 2.18 Å
O ×4 at 0.4581 0.0000 0.7643; neighbours 1 B at 1.39 Å, 1 Sn at 2.11 Å, 2 Mg at 2.20 Å
O ×4 at 0.4042 0.5000 0.4573; neighbours 1 B at 1.37 Å, 3 Mg at 2.09–2.17 Å
O ×4 at 0.2426 0.5000 0.3563; neighbours 1 B at 1.37 Å, 3 Mg at 2.09–2.15 Å
O ×4 at 0.3086 0.5000 0.2639; neighbours 1 B at 1.41 Å, 1 Sn at 2.11 Å, 2 Mg at 2.15 Å
O ×4 at 0.4535 0.5000 0.7626; neighbours 1 B at 1.38 Å, 3 Mg at 2.08–2.10 Å
O ×4 at 0.3876 0.5000 0.1447; neighbours 1 B at 1.39 Å, 3 Mg at 2.08–2.14 Å
O ×4 at 0.4472 0.5000 0.0430; neighbours 1 B at 1.38 Å, 3 Mg at 2.08–2.14 Å
O ×4 at 0.3065 0.0000 0.2628; neighbours 1 B at 1.37 Å, 3 Mg at 2.08–2.15 Å
O ×4 at 0.2424 0.0000 0.3587; neighbours 1 B at 1.38 Å, 3 Mg at 2.10–2.15 Å
O ×4 at 0.4036 0.0000 0.4560; neighbours 1 B at 1.41 Å, 1 Sn at 2.12 Å, 2 Mg at 2.17 Å
O ×8 at 0.1233 0.7451 0.1430; neighbours 3 Mg at 1.95–2.01 Å, 1 Sn at 1.99 Å
O ×8 at 0.2318 0.2588 0.0770; neighbours 4 Mg at 2.05–2.17 Å, 1 Sn at 2.06 Å
O ×8 at 0.4804 0.2456 0.3571; neighbours 3 Mg at 1.95–2.01 Å, 1 Sn at 1.99 Å
O ×8 at 0.6547 0.2411 0.4230; neighbours 4 Mg at 2.05–2.17 Å, 1 Sn at 2.06 Å
Volume 174.6 Å³ per formula unit, formation energy -5034 kJ/mol